## SrSe with selenides of group 13 (calculated, machine-learned potential, ±20 kJ/mol)

| element | reaction | reaction energy per formula unit formed (kJ/mol) |
| --- | --- | --- |
| Al | Al2Se3 + SrSe → SrAl2Se4 | -54 |
| Ga | Ga2Se3 + SrSe → SrGa2Se4 | -37 |
| In | In2Se3 + SrSe → SrIn2Se4 | -33 |


## Tb2O3 with oxides of the 3d metals (±0.08 eV)

| element | reaction | energy per formula unit of product (eV) |
| --- | --- | --- |
| Sc | Sc2O3 + Tb2O3 = 2 TbScO3 | -0.03 |
| Cr | Cr2O3 + Tb2O3 = 2 TbCrO3 | -0.41 |
| Fe | Fe2O3 + Tb2O3 = 2 TbFeO3 | -0.29 |